Relaxed crystal structures (computed, ±3 kJ/mol per atom)

Mg6NiHfO8
Space group P4/mmm (No. 123), 16 atoms in the conventional cell
Cell: a = 4.219 Å, c = 9.055 Å
Hf ×1 at 0.5000 0.5000 0.5000; neighbours 6 O at 2.06–2.11 Å
Mg ×1 at 0.0000 0.0000 0.0000; neighbours 6 O at 2.11–2.23 Å
Mg ×1 at 0.0000 0.0000 0.5000; neighbours 6 O at 2.11–2.30 Å
Mg ×4 at 0.5000 0.0000 0.2271; neighbours 6 O at 2.06–2.47 Å
Ni ×1 at 0.5000 0.5000 0.0000; neighbours 4 O at 2.11 Å
O ×2 at 0.5000 0.5000 0.2730; neighbours 1 Hf at 2.06 Å, 4 Mg at 2.15 Å
O ×2 at 0.0000 0.0000 0.2462; neighbours 6 Mg at 2.12–2.30 Å
O ×2 at 0.5000 0.0000 0.0000; neighbours 4 Mg at 2.06–2.11 Å, 2 Ni at 2.11 Å
O ×2 at 0.5000 0.0000 0.5000; neighbours 2 Hf at 2.11 Å, 4 Mg at 2.11–2.47 Å
Volume 161.2 Å³ per formula unit, formation energy -4170 kJ/mol

---

Rb2BiAuF6
Space group Fm-3m (No. 225), 40 atoms in the conventional cell
Cell: a = 9.294 Å
Rb ×8 at 0.7500 0.7500 0.7500; neighbours 12 F at 3.29 Å
Bi ×4 at 0.5000 0.0000 0.5000; neighbours 6 F at 2.22 Å
Au ×4 at 0.5000 0.5000 0.5000
F ×24 at 0.2393 0.0000 0.0000; neighbours 1 Bi at 2.22 Å, 4 Rb at 3.29 Å
Volume 200.7 Å³ per formula unit, formation energy -2014 kJ/mol